# Relaxed crystal structure (calculated, machine-learned potential, ±0.7 kcal/mol per atom)

### ZnNiFe4O8
Space group Cm (No. 8), 112 atoms in the conventional cell
Cell: a = 11.796 Å, b = 11.847 Å, c = 8.349 Å, β = 90.17 °
Zn ×4 at 0.2494 0.7511 0.9971; neighbours 4 O at 1.92–1.98 Å
Zn ×2 at 0.9993 0.0000 0.4971; neighbours 4 O at 1.94–1.98 Å
Zn ×2 at 0.4971 0.0000 0.4973; neighbours 4 O at 1.94–1.97 Å
Fe ×2 at 0.7516 0.0000 0.2506; neighbours 4 O at 1.89–1.91 Å
Fe ×2 at 0.2517 0.0000 0.2532; neighbours 4 O at 1.90 Å
Fe ×4 at 0.5004 0.2501 0.7515; neighbours 4 O at 1.89–1.91 Å
Fe ×4 at 0.7482 0.1249 0.6238; neighbours 6 O at 2.00–2.04 Å
Fe ×4 at 0.4997 0.1268 0.1271; neighbours 6 O at 1.97–2.06 Å
Fe ×2 at 0.8760 0.0000 0.8728; neighbours 6 O at 1.99–2.04 Å
Fe ×2 at 0.6238 0.0000 0.8724; neighbours 6 O at 2.00–2.05 Å
Fe ×4 at 0.3767 0.7510 0.3735; neighbours 6 O at 1.97–2.05 Å
Fe ×4 at 0.2482 0.1215 0.6312; neighbours 6 O at 1.93–2.09 Å
Fe ×4 at 0.5043 0.3732 0.1276; neighbours 6 O at 1.96–2.08 Å
Ni ×4 at 0.6246 0.7496 0.3744; neighbours 6 O at 2.03–2.08 Å
Ni ×2 at 0.1267 0.0000 0.8750; neighbours 6 O at 2.01–2.09 Å
Ni ×2 at 0.3731 0.0000 0.8750; neighbours 6 O at 2.01–2.09 Å
O ×4 at 0.3683 0.2513 0.6184; neighbours 4 Fe at 1.91–2.09 Å
O ×2 at 0.8822 0.0000 0.1167; neighbours 4 Fe at 1.91–2.08 Å
O ×4 at 0.2529 0.8685 0.3833; neighbours 3 Fe at 1.90–2.07 Å, 1 Ni at 2.06 Å
O ×4 at 0.5036 0.8804 0.8830; neighbours 3 Fe at 1.90–2.04 Å, 1 Ni at 2.09 Å
O ×2 at 0.3635 0.0000 0.6315; neighbours 1 Zn at 1.94 Å, 2 Fe at 1.98 Å, 1 Ni at 2.04 Å
O ×4 at 0.3849 0.7494 0.1343; neighbours 1 Zn at 1.96 Å, 3 Fe at 2.00–2.02 Å
O ×4 at 0.7498 0.8868 0.8634; neighbours 1 Zn at 1.98 Å, 3 Fe at 2.00 Å
O ×4 at 0.4965 0.3654 0.3629; neighbours 1 Zn at 1.95 Å, 2 Fe at 1.97 Å, 1 Ni at 2.04 Å
O ×2 at 0.6193 0.0000 0.1180; neighbours 4 Fe at 1.91–2.06 Å
O ×2 at 0.1181 0.0000 0.1250; neighbours 3 Fe at 1.90–2.01 Å, 1 Ni at 2.09 Å
O ×2 at 0.3839 0.0000 0.1233; neighbours 3 Fe at 1.90–2.03 Å, 1 Ni at 2.08 Å
O ×4 at 0.6324 0.2490 0.6228; neighbours 3 Fe at 1.89–2.06 Å, 1 Ni at 2.08 Å
O ×4 at 0.7526 0.8704 0.3829; neighbours 3 Fe at 1.89–2.05 Å, 1 Ni at 2.08 Å
O ×4 at 0.4963 0.6198 0.8834; neighbours 3 Fe at 1.90–2.04 Å, 1 Ni at 2.09 Å
O ×2 at 0.8635 0.0000 0.6350; neighbours 1 Zn at 1.98 Å, 3 Fe at 1.99–2.01 Å
O ×4 at 0.6140 0.7509 0.1308; neighbours 1 Zn at 1.95 Å, 2 Fe at 1.96–1.98 Å, 1 Ni at 2.04 Å
O ×2 at 0.1341 0.0000 0.6301; neighbours 1 Zn at 1.94 Å, 2 Fe at 1.97 Å, 1 Ni at 2.05 Å
O ×2 at 0.6342 0.0000 0.6335; neighbours 1 Zn at 1.97 Å, 3 Fe at 2.00 Å
O ×4 at 0.2500 0.8827 0.8625; neighbours 1 Zn at 1.92 Å, 1 Fe at 1.93 Å, 2 Ni at 2.01 Å
O ×4 at 0.4982 0.1346 0.3630; neighbours 1 Zn at 1.95 Å, 2 Fe at 1.97 Å, 1 Ni at 2.03 Å
Volume 145.8 Å³ per formula unit, formation energy -543 kcal/mol